# Relaxed crystal structures (calculated, machine-learned potential, ±0.05 eV per atom)

### Co2H2CPO7
Space group P2_1/c (No. 14), 52 atoms in the conventional cell
Cell: a = 7.814 Å, b = 4.761 Å, c = 15.319 Å, β = 116.01 °
Co ×4 at 0.4325 0.4637 0.6406; neighbours 6 O at 2.01–2.38 Å
Co ×4 at 0.1109 0.5333 0.1968; neighbours 6 O at 2.01–2.23 Å
P ×4 at 0.3110 0.9748 0.3121; neighbours 4 O at 1.52–1.57 Å
H ×4 at 0.6316 0.2346 0.5140; neighbours 1 O at 0.98 Å
H ×4 at 0.7862 0.4713 0.5343; neighbours 1 O at 0.98 Å
C ×4 at 0.0683 0.3765 0.0078; neighbours 2 O at 1.25–1.26 Å, 1 C at 1.53 Å
O ×4 at 0.4626 0.8622 0.4077; neighbours 1 P at 1.52 Å, 1 Co at 2.04 Å
O ×4 at 0.6852 0.7045 0.6932; neighbours 1 P at 1.53 Å, 2 Co at 2.07–2.11 Å
O ×4 at 0.3542 0.6709 0.7320; neighbours 1 P at 1.57 Å, 3 Co at 2.01–2.38 Å
O ×4 at 0.1111 0.6377 0.7894; neighbours 1 P at 1.54 Å, 2 Co at 2.01–2.11 Å
O ×4 at 0.0683 0.2683 0.9337; neighbours 1 C at 1.25 Å, 1 Co at 2.10 Å
O ×4 at 0.7073 0.1671 0.9864; neighbours 2 H at 0.98 Å, 1 Co at 2.01 Å
O ×4 at 0.1679 0.1982 0.5947; neighbours 1 C at 1.26 Å, 2 Co at 2.11–2.26 Å
Volume 128.0 Å³ per formula unit, formation energy −21.48 eV per formula unit

### Sr2Zn3As2O2
Space group I4/mmm (No. 139), 18 atoms in the conventional cell
Cell: a = 4.076 Å, c = 18.859 Å
Sr ×4 at 0.0000 0.0000 0.4154; neighbours 4 O at 2.59 Å, 4 As at 3.29 Å, 4 Zn at 3.73 Å
Zn ×4 at 0.0000 0.5000 0.2500; neighbours 4 As at 2.55 Å, 4 Zn at 2.88 Å, 4 Sr at 3.73 Å
Zn ×2 at 0.5000 0.5000 0.5000; neighbours 4 O at 2.04 Å
As ×4 at 0.0000 0.0000 0.1683; neighbours 4 Zn at 2.55 Å, 4 Sr at 3.29 Å
O ×4 at 0.0000 0.5000 0.0000; neighbours 2 Zn at 2.04 Å, 4 Sr at 2.59 Å
Volume 156.6 Å³ per formula unit, formation energy −13.93 eV per formula unit

### CuLaO3
Space group R-3c (No. 167), 30 atoms in the conventional cell
Cell: a = 5.472 Å, c = 13.113 Å
La ×6 at 0.3333 0.6667 0.9167; neighbours 12 O at 2.48–2.99 Å
Cu ×6 at 0.3333 0.6667 0.6667; neighbours 6 O at 1.94 Å
O ×18 at 0.1200 0.7867 0.5833; neighbours 2 Cu at 1.94 Å, 4 La at 2.48–2.99 Å
Volume 56.7 Å³ per formula unit, formation energy −11.17 eV per formula unit

### DyAlB14
Space group Imma (No. 74), 64 atoms in the conventional cell
Cell: a = 5.882 Å, b = 10.451 Å, c = 8.227 Å
Dy ×4 at 0.5000 0.2500 0.1497; neighbours 20 B at 2.53–3.21 Å, 2 Dy at 3.37 Å, 2 Al at 3.60 Å
Al ×4 at 0.2500 0.7500 0.2500; neighbours 12 B at 2.10–2.44 Å, 2 Al at 2.94 Å, 2 Dy at 3.60 Å
B ×8 at 0.0000 0.3328 0.0350; neighbours 6 B at 1.73–1.86 Å, 3 Dy at 2.73–3.21 Å
B ×8 at 0.5000 0.3564 0.8731; neighbours 3 B at 1.75–1.79 Å, 2 Al at 2.10 Å, 1 Dy at 2.53 Å
B ×8 at 0.5000 0.4103 0.6660; neighbours 6 B at 1.76–1.84 Å, 2 Al at 2.33 Å
B ×16 at 0.1634 0.4392 0.1619; neighbours 6 B at 1.77–1.92 Å, 2 Dy at 2.69–2.80 Å
B ×16 at 0.2489 0.9205 0.0479; neighbours 6 B at 1.75–1.86 Å, 1 Al at 2.44 Å, 1 Dy at 2.83 Å
Volume 126.4 Å³ per formula unit, formation energy −2.86 eV per formula unit

# Relaxed crystal structure (±0.04 eV/atom)

### Th2BiTe2
Space group P-1 (No. 2), 5 atoms in the conventional cell
Cell: a = 3.844 Å, b = 3.848 Å, c = 23.562 Å, α = 85.61 °, β = 86.86 °, γ = 89.99 °
Th ×2 at 0.9691 0.9578 0.0923; neighbours 4 Te at 3.18 Å, 4 Bi at 3.47 Å, 5 Th at 3.84–4.33 Å
Bi ×1 at 0.5000 0.5000 0.0000; neighbours 8 Th at 3.47 Å
Te ×2 at 0.5541 0.5751 0.8373; neighbours 4 Th at 3.18 Å
Volume 347.0 Å³ per formula unit, formation energy -0.984 eV/atom